Relaxed crystal structures (calculated, machine-learned potential, ±5 kJ/mol per atom)

### Nd4Si3S12
Space group R3c (No. 161), 114 atoms in the conventional cell
Cell: a = 18.949 Å, c = 7.867 Å
Nd ×6 at 0.0000 0.0000 0.4983; neighbours 9 S at 2.84–3.31 Å
Nd ×18 at 0.3368 0.4387 0.8701; neighbours 9 S at 2.81–3.67 Å
Si ×18 at 0.3197 0.4668 0.3202; neighbours 4 S at 2.11–2.15 Å
S ×18 at 0.2259 0.3802 0.1640; neighbours 1 Si at 2.11 Å, 3 Nd at 2.85–3.46 Å
S ×18 at 0.2727 0.5416 0.4154; neighbours 1 Si at 2.15 Å, 3 Nd at 2.84 Å
S ×18 at 0.4176 0.5501 0.1679; neighbours 1 Si at 2.11 Å, 3 Nd at 2.95–3.31 Å
S ×18 at 0.3323 0.3967 0.5140; neighbours 1 Si at 2.11 Å, 3 Nd at 2.81–3.67 Å
Volume 407.7 Å³ per formula unit, formation energy -3085 kJ/mol
Same arrangement of atoms: Pr4Ge3S12, Ce4Si3S12, La4Ge3S12, Sm4Ge3S12

---

### Sr5Ge2N6
Space group C2/c (No. 15), 52 atoms in the conventional cell
Cell: a = 10.371 Å, b = 6.505 Å, c = 13.524 Å, β = 100.24 °
Sr ×8 at 0.1551 0.0877 0.2157; neighbours 5 N at 2.45–2.65 Å
Sr ×8 at 0.4404 0.7647 0.0026; neighbours 7 N at 2.60–3.34 Å
Sr ×4 at 0.5000 0.1208 0.2500; neighbours 6 N at 2.48–3.09 Å
Ge ×8 at 0.2229 0.8743 0.4238; neighbours 4 N at 1.83–1.97 Å, 1 Ge at 2.60 Å
N ×8 at 0.7182 0.0721 0.4363; neighbours 2 Ge at 1.91–1.97 Å, 5 Sr at 2.63–3.34 Å
N ×8 at 0.3514 0.0421 0.8517; neighbours 1 Ge at 1.87 Å, 5 Sr at 2.48–2.93 Å
N ×8 at 0.9437 0.0392 0.6276; neighbours 1 Ge at 1.83 Å, 5 Sr at 2.45–2.76 Å
Volume 224.5 Å³ per formula unit, formation energy -955 kJ/mol

---

### OsO4
Space group C2/c (No. 15), 20 atoms in the conventional cell
Cell: a = 9.240 Å, b = 4.371 Å, c = 8.418 Å, β = 116.54 °
Os ×4 at 0.5000 0.7554 0.2500; neighbours 4 O at 1.70 Å
O ×8 at 0.1196 0.0299 0.1927; neighbours 1 Os at 1.70 Å
O ×8 at 0.6179 0.9811 0.4254; neighbours 1 Os at 1.70 Å
Volume 76.0 Å³ per formula unit, formation energy -404 kJ/mol

---

### MgB2H8
Space group I-4m2 (No. 119), 44 atoms in the conventional cell
Cell: a = 8.095 Å, c = 9.904 Å
Mg ×2 at 0.5000 0.5000 0.5000; neighbours 8 H at 2.00–2.05 Å, 4 B at 2.39 Å
Mg ×2 at 0.5000 0.0000 0.7500; neighbours 8 H at 2.04 Å, 4 B at 2.39 Å
B ×8 at 0.5000 0.7701 0.5986; neighbours 4 H at 1.22 Å, 2 Mg at 2.39 Å
H ×8 at 0.0000 0.2511 0.9769; neighbours 1 B at 1.22 Å, 1 Mg at 2.05 Å
H ×8 at 0.5000 0.3576 0.6644; neighbours 1 B at 1.22 Å, 1 Mg at 2.00 Å
H ×16 at 0.1266 0.3433 0.1268; neighbours 1 B at 1.22 Å, 1 Mg at 2.04 Å
Volume 162.3 Å³ per formula unit, formation energy -250 kJ/mol

---

### Cs4Tl2O
Space group C2/m (No. 12), 42 atoms in the conventional cell
Cell: a = 14.817 Å, b = 11.970 Å, c = 9.630 Å, β = 108.67 °
Cs ×8 at 0.8605 0.8440 0.9806; neighbours 2 O at 2.75–2.88 Å, 9 Cs at 3.72–4.14 Å, 3 Tl at 4.20–4.63 Å
Cs ×4 at 0.5222 0.5000 0.2964; neighbours 2 O at 2.77–2.79 Å, 9 Cs at 3.72–4.18 Å, 2 Tl at 4.26 Å
Cs ×8 at 0.2979 0.6670 0.3696; neighbours 1 O at 2.79 Å, 7 Cs at 3.81–4.14 Å, 5 Tl at 3.95–4.28 Å
Cs ×4 at 0.1297 0.5000 0.0375; neighbours 1 O at 2.77 Å, 7 Cs at 3.68–4.13 Å, 5 Tl at 3.95–4.26 Å
Tl ×8 at 0.9805 0.6450 0.6668; neighbours 4 Tl at 3.07–3.47 Å, 8 Cs at 3.95–4.63 Å
Tl ×4 at 0.8692 0.5000 0.4038; neighbours 4 Tl at 3.07 Å, 7 Cs at 4.11–4.55 Å
O ×4 at 0.6762 0.5000 0.8162; neighbours 6 Cs at 2.77–2.88 Å
O ×2 at 0.0000 0.0000 0.0000; neighbours 6 Cs at 2.75–2.77 Å
Volume 269.7 Å³ per formula unit, formation energy -427 kJ/mol

---

### Nb3N5
Space group Cmcm (No. 63), 32 atoms in the conventional cell
Cell: a = 3.870 Å, b = 10.244 Å, c = 10.246 Å
Nb ×8 at 0.5000 0.1315 0.9408; neighbours 6 N at 1.93–2.27 Å
Nb ×4 at 0.5000 0.2033 0.2500; neighbours 6 N at 2.03–2.10 Å
N ×8 at 0.5000 0.3086 0.4259; neighbours 4 Nb at 2.04–2.27 Å
N ×8 at 0.5000 0.0466 0.1201; neighbours 3 Nb at 1.93–2.08 Å
N ×4 at 0.5000 0.2358 0.7500; neighbours 4 Nb at 2.03–2.23 Å
Volume 101.6 Å³ per formula unit, formation energy -640 kJ/mol